# Crystal structure (calculated, machine-learned potential, ±1.2 kcal/mol per atom)

### Li4H6Sb2O3F10
Space group P1 (No. 1), 50 atoms in the conventional cell
Cell: a = 4.983 Å, b = 5.546 Å, c = 19.253 Å, α = 89.91 °, β = 89.94 °, γ = 88.56 °
Li ×1; neighbours 6 F at 1.87–2.29 Å
Li ×1; neighbours 5 F at 1.84–2.09 Å
Li ×1; neighbours 5 F at 1.94–2.08 Å
Li ×1; neighbours 4 F at 1.92–2.09 Å, 1 O at 1.98 Å
Li ×1; neighbours 4 F at 1.92–2.09 Å, 1 O at 1.98 Å
Li ×1; neighbours 5 F at 1.94–2.08 Å
Li ×1; neighbours 5 F at 1.84–2.09 Å
Li ×1; neighbours 6 F at 1.87–2.29 Å
Sb ×1; neighbours 5 F at 2.03–2.13 Å
Sb ×1; neighbours 5 F at 1.97–2.13 Å
Sb ×1; neighbours 5 F at 1.97–2.14 Å
Sb ×1; neighbours 5 F at 2.03–2.13 Å
H ×1; neighbours 1 O at 0.97 Å
H ×1; neighbours 1 O at 0.97 Å
H ×1; neighbours 1 O at 0.97 Å
H ×1; neighbours 1 O at 0.97 Å
H ×1; neighbours 1 O at 0.98 Å
H ×1; neighbours 1 O at 0.98 Å
H ×1; neighbours 1 O at 0.98 Å
H ×1; neighbours 1 O at 0.98 Å
H ×1; neighbours 1 O at 0.97 Å
H ×1; neighbours 1 O at 0.97 Å
H ×1; neighbours 1 O at 0.97 Å
H ×1; neighbours 1 O at 0.97 Å
O ×1; neighbours 2 H at 0.97 Å
O ×1; neighbours 2 H at 0.97 Å
O ×1; neighbours 2 H at 0.98 Å, 1 Li at 1.98 Å
O ×1; neighbours 2 H at 0.98 Å, 1 Li at 1.98 Å
O ×1; neighbours 2 H at 0.97 Å
O ×1; neighbours 2 H at 0.97 Å
F ×1; neighbours 1 Li at 1.94 Å, 1 Sb at 2.06 Å
F ×1; neighbours 1 Li at 1.98 Å, 1 Sb at 2.03 Å
F ×1; neighbours 2 Li at 1.94–2.29 Å, 1 Sb at 2.11 Å
F ×1; neighbours 2 Li at 1.92–2.09 Å, 1 Sb at 2.06 Å
F ×1; neighbours 2 Li at 1.94 Å, 1 Sb at 2.03 Å
F ×1; neighbours 2 Li at 1.95–2.29 Å, 1 Sb at 1.97 Å
F ×1; neighbours 3 Li at 1.97–2.09 Å, 1 Sb at 2.13 Å
F ×1; neighbours 3 Li at 1.87–2.09 Å, 1 Sb at 2.13 Å
F ×1; neighbours 2 Li at 1.89–1.94 Å, 1 Sb at 2.07 Å
F ×1; neighbours 2 Li at 1.84–1.98 Å, 1 Sb at 2.07 Å
F ×1; neighbours 2 Li at 1.89–1.94 Å, 1 Sb at 2.07 Å
F ×1; neighbours 2 Li at 1.84–1.98 Å, 1 Sb at 2.07 Å
F ×1; neighbours 3 Li at 1.97–2.09 Å, 1 Sb at 2.14 Å
F ×1; neighbours 3 Li at 1.87–2.09 Å, 1 Sb at 2.13 Å
F ×1; neighbours 2 Li at 1.94 Å, 1 Sb at 2.03 Å
F ×1; neighbours 2 Li at 1.95–2.29 Å, 1 Sb at 1.97 Å
F ×1; neighbours 2 Li at 1.94–2.28 Å, 1 Sb at 2.11 Å
F ×1; neighbours 2 Li at 1.92–2.09 Å, 1 Sb at 2.06 Å
F ×1; neighbours 1 Li at 1.94 Å, 1 Sb at 2.06 Å
F ×1; neighbours 1 Li at 1.98 Å, 1 Sb at 2.03 Å
Volume 266.0 Å³ per formula unit, formation energy -1255 kcal/mol

# Crystal structure (±0.03 eV per atom)

Na4Bi2C4AsO16
Space group P1 (No. 1), 54 atoms in the conventional cell
Cell: a = 9.230 Å, b = 10.051 Å, c = 10.153 Å, α = 62.87 °, β = 63.34 °, γ = 63.13 °
Na ×1 at 0.0606 0.5022 0.5502
Na ×1 at 0.7086 0.1186 0.4776
Na ×1 at 0.6763 0.7123 0.4146
Na ×1 at 0.6200 0.4558 0.1119
Na ×1 at 0.5352 0.7887 0.1086
Na ×1 at 0.4675 0.6392 0.7860
Na ×1 at 0.4176 0.1575 0.7878
Na ×1 at 0.1305 0.5928 0.7732
Bi ×1 at 0.1179 0.0785 0.6305
Bi ×1 at 0.6863 0.1015 0.0850
Bi ×1 at 0.0966 0.6189 0.1577
Bi ×1 at 0.1192 0.1629 0.1498
As ×1 at 0.4847 0.4952 0.4762
As ×1 at 0.7121 0.7831 0.7509
C ×1 at 0.9661 0.8568 0.2942
C ×1 at 0.9349 0.3784 0.3526
C ×1 at 0.9635 0.2925 0.8964
C ×1 at 0.9116 0.8901 0.8831
C ×1 at 0.3630 0.3151 0.3263
C ×1 at 0.3594 0.9560 0.3892
C ×1 at 0.2588 0.9292 0.9232
C ×1 at 0.4013 0.3503 0.9662
O ×1 at 0.0857 0.7223 0.3174
O ×1 at 0.5189 0.5472 0.5950
O ×1 at 0.8711 0.8678 0.2224
O ×1 at 0.8783 0.2675 0.4451
O ×1 at 0.0788 0.3248 0.9067
O ×1 at 0.9203 0.4952 0.3866
O ×1 at 0.2827 0.6272 0.5135
O ×1 at 0.4790 0.3137 0.5484
O ×1 at 0.4857 0.9051 0.2856
O ×1 at 0.8332 0.7996 0.9951
O ×1 at 0.0244 0.3853 0.2057
O ×1 at 0.6020 0.5477 0.2915
O ×1 at 0.9468 0.3171 0.7728
O ×1 at 0.8692 0.0385 0.8726
O ×1 at 0.9446 0.9671 0.3330
O ×1 at 0.2442 0.2857 0.4505
O ×1 at 0.0436 0.8489 0.7722
O ×1 at 0.3760 0.2132 0.0191
O ×1 at 0.5146 0.2199 0.2964
O ×1 at 0.3632 0.9143 0.5294
O ×1 at 0.6024 0.6831 0.9190
O ×1 at 0.2874 0.9615 0.0163
O ×1 at 0.3334 0.4547 0.2202
O ×1 at 0.8615 0.2288 0.0362
O ×1 at 0.6718 0.9665 0.7348
O ×1 at 0.9147 0.6764 0.6852
O ×1 at 0.2423 0.7989 0.9540
O ×1 at 0.2173 0.0576 0.3636
O ×1 at 0.2526 0.0363 0.7884
O ×1 at 0.5518 0.3459 0.9445
O ×1 at 0.6740 0.7782 0.6007
O ×1 at 0.2866 0.4786 0.9370
Volume 356.0 Å³ per formula unit, formation energy -41.99 eV per formula unit